Polymorphs of Ba2LuSbO6 (calculated, ±1.5 kcal/mol)

A) Fm-3m, 143.9 Å³ per formula unit, energy above the lowest 0.0 kcal/mol; a = 8.319 Å
   Ba: 12 O at 2.94 Å
   Lu: 6 O at 2.18 Å
   Sb: 6 O at 1.98 Å
   O: 1 Sb at 1.98 Å, 1 Lu at 2.18 Å, 4 Ba at 2.94 Å

B) P1, 185.9 Å³ per formula unit, energy above the lowest 130.7 kcal/mol; a = 4.906 Å, b = 6.307 Å, c = 6.582 Å, α = 108.9 °, β = 101.4 °, γ = 95.7 °
   Ba: 6 to 7 O at 2.44–3.05 Å
   Lu: 6 O at 2.04–2.38 Å
   Sb: 3 O at 1.93–1.98 Å
   O: 0 to 1 Sb at 1.93–1.98 Å, 1 Lu at 2.04–2.38 Å, 1 to 3 Ba at 2.44–3.05 Å, 0 to 1 O at 1.52 Å

Polymorphs of Ba2MgAl2Fe8O14 (±17 kJ/mol)

a) P1, 320.8 Å³ per formula unit, relative energy 177.1 kJ/mol
   Ba: 10 to 11 O at 2.53–3.60 Å
   Mg: 5 O at 1.97–2.28 Å
   Al: 6 O at 1.92–2.00 Å
   Fe: 4 to 5 O at 1.85–2.37 Å, 0 to 1 Fe at 2.63 Å
   O: 1 to 4 Fe at 1.85–2.37 Å, 0 to 1 Al at 1.92–2.00 Å, 0 to 2 Ba at 2.53–3.60 Å, 0 to 1 Mg at 1.97–2.28 Å
b) P1, 349.2 Å³ per formula unit, relative energy 0.0 kJ/mol
   Ba: 10 O at 2.60–3.58 Å
   Mg: 4 O at 1.92–2.02 Å
   Al: 4 to 5 O at 1.76–1.90 Å
   Fe: 4 O at 1.89–2.20 Å, 0 to 3 Fe at 2.49–2.63 Å
   O: 0 to 1 Al at 1.76–1.90 Å, 1 to 4 Fe at 1.89–2.20 Å, 0 to 2 Ba at 2.60–3.58 Å, 0 to 1 Mg at 1.92–2.02 Å

Polymorphs of Ba2MgCo2O6 (±7 kJ/mol)

A) P-1, 140.1 Å³ per formula unit, energy above the lowest 0.0 kJ/mol; a = 5.049 Å, b = 5.160 Å, c = 5.851 Å, α = 104.2 °, β = 102.2 °, γ = 100.3 °
   Ba: 9 O at 2.60–3.31 Å
   Mg: 6 O at 2.03–2.47 Å
   Co: 6 O at 1.88–2.02 Å, 2 Co at 2.52 Å
   O: 2 Co at 1.88–2.02 Å, 1 Mg at 2.03–2.47 Å, 3 Ba at 2.60–3.31 Å
B) Cm, 138.1 Å³ per formula unit, energy above the lowest 69.5 kJ/mol; a = 10.033 Å, b = 5.586 Å, c = 5.130 Å, β = 106.2 °
   Ba: 11 O at 2.46–3.52 Å
   Mg: 5 O at 1.93–2.14 Å
   Co: 6 O at 1.84–2.07 Å, 2 Co at 2.57 Å
   O: 2 Co at 1.84–2.07 Å, 0 to 1 Mg at 1.93–2.14 Å, 3 to 4 Ba at 2.46–3.52 Å
C) Cm, 143.8 Å³ per formula unit, energy above the lowest 40.4 kJ/mol; a = 10.063 Å, b = 5.581 Å, c = 5.582 Å, β = 113.5 °
   Ba: 11 O at 2.59–3.54 Å
   Mg: 5 O at 1.96–2.09 Å
   Co: 5 to 6 O at 1.80–2.15 Å
   O: 0 to 1 Mg at 1.96–2.09 Å, 1 to 2 Co at 1.80–2.15 Å, 3 to 4 Ba at 2.59–3.54 Å

Polymorphs of Ba2MgCo4Nd2O11 (±3 kcal/mol)

A) Pmm2, 253.6 Å³ per formula unit, energy above the lowest 54.1 kcal/mol; a = 3.826 Å, b = 8.628 Å, c = 7.684 Å
   Ba: 11 O at 2.61–3.25 Å
   Nd: 9 O at 2.42–2.65 Å
   Mg: 4 O at 1.95–2.06 Å
   Co: 5 to 6 O at 1.83–2.49 Å
   O: 2 Co at 1.83–2.49 Å, 0 to 4 Nd at 2.42–2.65 Å, 0 to 4 Ba at 2.61–3.25 Å, 0 to 2 Mg at 1.95–2.06 Å

B) P1, 270.6 Å³ per formula unit, energy above the lowest 0.0 kcal/mol; a = 3.452 Å, b = 8.168 Å, c = 9.680 Å, α = 82.6 °, β = 89.9 °, γ = 89.8 °
   Ba: 8 to 10 O at 2.58–3.52 Å
   Nd: 9 O at 2.34–3.32 Å
   Mg: 4 O at 2.01–2.03 Å
   Co: 4 to 5 O at 1.80–2.07 Å
   O: 0 to 1 Mg at 2.01–2.03 Å, 0 to 4 Nd at 2.34–3.32 Å, 0 to 4 Ba at 2.58–3.52 Å, 0 to 2 Co at 1.80–2.07 Å